# T5Ni2Sb, T = Tb, Dy, Ho, Er, Tm and Lu, space group I4/mcm (No. 140) (calculated, ±0.05 eV/atom)

| compound | a (Å) | c (Å) | volume per formula unit (Å³) | T–Ni distance (Å) | formation energy (eV/atom) |
| --- | --- | --- | --- | --- | --- |
| Tb5Ni2Sb | 7.655 | 13.132 | 192.4 | 2.86 | -0.590 |
| Dy5Ni2Sb | 7.628 | 13.014 | 189.3 | 2.84 | -0.603 |
| Ho5Ni2Sb | 7.610 | 12.914 | 186.9 | 2.83 | -0.606 |
| Er5Ni2Sb | 7.578 | 12.883 | 184.9 | 2.82 | -0.607 |
| Tm5Ni2Sb | 7.546 | 12.869 | 183.2 | 2.81 | -0.604 |
| Lu5Ni2Sb | 7.478 | 12.797 | 178.9 | 2.80 | -0.590 |

# E5Pt2Bi, E = Tb, Dy, Ho, Er and Tm, space group I4/mcm (No. 140)

| compound | a (Å) | c (Å) | energy of formation (eV/atom) |
| --- | --- | --- | --- |
| Tb5Pt2Bi | 7.818 | 13.424 | -0.974 |
| Dy5Pt2Bi | 7.783 | 13.364 | -0.989 |
| Ho5Pt2Bi | 7.777 | 13.237 | -0.994 |
| Er5Pt2Bi | 7.743 | 13.232 | -0.993 |
| Tm5Pt2Bi | 7.721 | 13.199 | -0.989 |

# E5Pt4, E = Eu, Tb, Dy, Ho, Er, Tm and Lu, space group Pnma (No. 62) (±5 kJ/mol per atom)

- Eu5Pt4: a 7.672 Å, b 15.088 Å, c 7.938 Å, volume per formula unit 229.7 Å³, E–Pt distance 2.93 Å, energy of formation -677 kJ/mol
- Tb5Pt4: a 7.412 Å, b 14.605 Å, c 7.541 Å, volume per formula unit 204.1 Å³, E–Pt distance 2.79 Å, energy of formation -956 kJ/mol
- Dy5Pt4: a 7.385 Å, b 14.513 Å, c 7.505 Å, volume per formula unit 201.1 Å³, E–Pt distance 2.79 Å, energy of formation -981 kJ/mol
- Ho5Pt4: a 7.372 Å, b 14.439 Å, c 7.468 Å, volume per formula unit 198.7 Å³, E–Pt distance 2.77 Å, energy of formation -996 kJ/mol
- Er5Pt4: a 7.341 Å, b 14.412 Å, c 7.444 Å, volume per formula unit 196.9 Å³, E–Pt distance 2.77 Å, energy of formation -1005 kJ/mol
- Tm5Pt4: a 7.324 Å, b 14.355 Å, c 7.423 Å, volume per formula unit 195.1 Å³, E–Pt distance 2.76 Å, energy of formation -1006 kJ/mol
- Lu5Pt4: a 7.290 Å, b 14.264 Å, c 7.340 Å, volume per formula unit 190.8 Å³, E–Pt distance 2.74 Å, energy of formation -1009 kJ/mol

# J5Si4, J = Nd, Sm, Gd, Tb, Dy, Ho, Er and Yb, space group Pnma (No. 62) (±0.05 eV per atom)

compound	a (Å)	b (Å)	c (Å)	J–Si distance (Å)	energy of formation (eV per formula unit)
Nd5Si4	7.629	15.027	7.873	2.93	−7.07
Sm5Si4	7.524	14.863	7.790	2.90	−7.21
Gd5Si4	7.455	14.729	7.723	2.87	−7.31
Tb5Si4	7.393	14.599	7.667	2.85	−7.44
Dy5Si4	7.336	14.503	7.629	2.83	−7.47
Ho5Si4	7.297	14.415	7.591	2.81	−7.50
Er5Si4	7.263	14.336	7.559	2.80	−7.49
Yb5Si4	7.279	14.804	7.708	2.85	−5.23